## Lowest-energy products of mixtures of solids, 0 K (computed)

SnI2 + GaI3: no products of lower energy found
2 FeS + Mo = 2 Fe + MoS2   -24 ± 4 kcal/mol
2 HoF3 + 3 Eu = 2 Ho + 3 EuF2   -50 ± 5 kcal/mol

* * *

GdCl3 + IrCl3: no products of lower energy found

CeI3 + Pb: no products of lower energy found

* * *

Hg2I2 + DyI3: no products of lower energy found

PdF4 + 2 Sr = Pd + 2 SrF2
Formation energies (kcal/mol): PdF4 -130.8; Sr 0.0; Pd 0.0; SrF2 -294.4.
ΔE = 1×(0.0) + 2×(-294.4) − 1×(-130.8) − 2×(0.0) ≈ -458 ± 3 kcal/mol

CaO + Ho: no products of lower energy found

SbCl5 + AgCl: no products of lower energy found

TiS2 + 4 Na = Ti + 2 Na2S
Formation energies (kcal/mol): TiS2 -98; Na 0; Ti 0; Na2S -89.
ΔE = 1×(0) + 2×(-89) − 1×(-98) − 4×(0) = -80 ± 6 kcal/mol

Y2Se3 + Ho = HoSe + 2 YSe
Formation energies (kcal/mol): Y2Se3 -253; Ho 0; HoSe -93; YSe -94.
ΔE = 1×(-93) + 2×(-94) − 1×(-253) − 1×(0) = -28 ± 5 kcal/mol

EuTe + TiTe2: no products of lower energy found

KBr + Ta: no products of lower energy found

3 ThS2 + 4 Gd = Th + 4 GdS + 2 ThS
Formation energies (kcal/mol): ThS2 -159.5; Gd 0.0; Th 0.0; GdS -105.8; ThS -93.8.
ΔE = 1×(0.0) + 4×(-105.8) + 2×(-93.8) − 3×(-159.5) − 4×(0.0) ≈ -132 ± 30 kcal/mol

RhI3 + Tm = Rh + TmI3
Formation energies (kcal/mol): RhI3 -31; Tm 0; Rh 0; TmI3 -137.
ΔE = 1×(0) + 1×(-137) − 1×(-31) − 1×(0) = -106 ± 2 kcal/mol

* * *

CdS + CaS: no products of lower energy found
Np2O5 + MgO: no products of lower energy found
SrSe + W: no products of lower energy found
Rb2Te + Nd: no products of lower energy found
Ac2S3 + 3 Sr = 2 Ac + 3 SrS   -239 ± 70 kJ/mol
TiTe2 + As2Te3: no products of lower energy found

* * *

SiI4 + TlI3: no products of lower energy found

ThBr4 + AcBr3: no products of lower energy found

SnF2 + Ag: no products of lower energy found

Rh2Se3 + Ga2Se3: no products of lower energy found

WTe2 + Na2Te: no products of lower energy found

ZnBr2 + BBr3: no products of lower energy found

PdTe + Y2Te3: no products of lower energy found

CuS + Mg -> Cu + MgS
Formation energies (kJ/mol): CuS -54; Mg 0; Cu 0; MgS -337.
ΔE = 1×(0) + 1×(-337) − 1×(-54) − 1×(0) = -283 ± 10 kJ/mol

* * *

Pm2O3 + 2 Y -> 2 Pm + Y2O3   -89 ± 13 kJ/mol
Ca3N2 + 2 Gd -> 3 Ca + 2 GdN   -268 ± 60 kJ/mol
Gd2O3 + Hf: no products of lower energy found
CrF3 + Ir: no products of lower energy found
3 AsCl5 + 5 Tb -> 3 As + 5 TbCl3   -4036 ± 40 kJ/mol
ZrO2 + Re2O7: no products of lower energy found
Tm2O3 + Tl2O: no products of lower energy found
15 MoCl4 + 12 Nb -> Mo + 14 MoCl2 + 4 Nb3Cl8   -3857 ± 80 kJ/mol